## Relaxed crystal structures (computed, ±5 kJ/mol per atom)

### BaUP2S8
Space group P4_2/mbc (No. 135), 48 atoms in the conventional cell
Cell: a = 11.166 Å, c = 9.686 Å
Ba ×4 at 0.5000 0.0000 0.7500
U ×4 at 0.5000 0.5000 0.7500
P ×8 at 0.4638 0.2693 0.5000
S ×16 at 0.2741 0.4298 0.8277
S ×8 at 0.3671 0.4261 0.5000
S ×8 at 0.3607 0.1231 0.5000
Volume 301.9 Å³ per formula unit, formation energy -1333 kJ/mol

---

### Al2O3
Space group P1 (No. 1), 100 atoms in the conventional cell
Cell: a = 9.771 Å, b = 9.948 Å, c = 10.531 Å, α = 93.61 °, β = 90.48 °, γ = 90.59 °
Al: neighbours 4 to 6 O at 1.68–2.32 Å
O: neighbours 2 to 5 Al at 1.68–2.32 Å
Volume 51.1 Å³ per formula unit, formation energy -1576 kJ/mol

---

### Al2O3
Space group P1 (No. 1), 40 atoms in the conventional cell
Cell: a = 5.578 Å, b = 5.582 Å, c = 13.435 Å, α = 89.27 °, β = 88.13 °, γ = 60.46 °
Al ×1 at 0.8471 0.8199 0.9611
Al ×1 at 0.8592 0.3163 0.8340
Al ×1 at 0.1921 0.1305 0.6622
Al ×1 at 0.3536 0.3089 0.8395
Al ×1 at 0.3678 0.8186 0.8339
Al ×1 at 0.1669 0.6470 0.2865
Al ×1 at 0.0595 0.9391 0.4903
Al ×1 at 0.8446 0.3094 0.3344
Al ×1 at 0.6603 0.1515 0.6364
Al ×1 at 0.1681 0.6530 0.6699
Al ×1 at 0.9890 0.4918 0.4964
Al ×1 at 0.6812 0.6595 0.1729
Al ×1 at 0.5379 0.9702 0.3802
Al ×1 at 0.6821 0.1306 0.1723
Al ×1 at 0.1837 0.1436 0.0648
Al ×1 at 0.4968 0.4910 0.0134
O ×1 at 0.6779 0.6388 0.9107
O ×1 at 0.4957 0.0128 0.7497
O ×1 at 0.6768 0.1709 0.9129
O ×1 at 0.1856 0.1442 0.9143
O ×1 at 0.5094 0.4774 0.7585
O ×1 at 0.3184 0.3318 0.5950
O ×1 at 0.1697 0.6333 0.4196
O ×1 at 0.0476 0.4524 0.7574
O ×1 at 0.3113 0.8213 0.5930
O ×1 at 0.2079 0.6388 0.9171
O ×1 at 0.8722 0.8080 0.5883
O ×1 at 0.0421 0.9823 0.7572
O ×1 at 0.9888 0.9982 0.2501
O ×1 at 0.1752 0.1515 0.4224
O ×1 at 0.9867 0.4796 0.2490
O ×1 at 0.7263 0.1234 0.4234
O ×1 at 0.8220 0.3272 0.0843
O ×1 at 0.8796 0.2807 0.5888
O ×1 at 0.5308 0.4659 0.2486
O ×1 at 0.7003 0.6228 0.4185
O ×1 at 0.8342 0.8218 0.0878
O ×1 at 0.3809 0.7944 0.0837
O ×1 at 0.5277 0.9704 0.2493
O ×1 at 0.3792 0.2987 0.0834
Volume 45.5 Å³ per formula unit, formation energy -1621 kJ/mol

---

### K2HBAs2O8
Space group P4_1 (No. 76), 56 atoms in the conventional cell
Cell: a = 7.228 Å, c = 14.858 Å
K ×4 at 0.1134 0.0965 0.6522
K ×4 at 0.4020 0.3741 0.8530
B ×4 at 0.6917 0.8062 0.7474
As ×4 at 0.6063 0.1177 0.6394
As ×4 at 0.3921 0.8986 0.8621
H ×4 at 0.4688 0.9757 0.5168
O ×4 at 0.7250 0.0021 0.7206
O ×4 at 0.5018 0.7766 0.7782
O ×4 at 0.4871 0.2898 0.6799
O ×4 at 0.2211 0.0216 0.8210
O ×4 at 0.7815 0.1663 0.5675
O ×4 at 0.3230 0.7109 0.9235
O ×4 at 0.4616 0.9652 0.5867
O ×4 at 0.5427 0.0258 0.9200
Volume 194.1 Å³ per formula unit, formation energy -2586 kJ/mol

---

## Relaxed crystal structure (±0.03 eV per atom)

### LiTm2Cl2O2
Space group P-4m2 (No. 115), 7 atoms in the conventional cell
Cell: a = 3.861 Å, c = 8.579 Å
Li ×1 at 0.0000 0.0000 0.0000
Tm ×2 at 0.0000 0.5000 0.6226
Cl ×2 at 0.0000 0.5000 0.1782
O ×1 at 0.0000 0.0000 0.5000
O ×1 at 0.5000 0.5000 0.5000
Volume 127.9 Å³ per formula unit, formation energy −19.68 eV per formula unit
Same arrangement of atoms: LiBi2I2O2